## Crystal structure (calculated, ±3 kJ/mol per atom)

### Rb2NaTiF6
Space group I4/mmm (No. 139), 20 atoms in the conventional cell
Cell: a = 6.018 Å, c = 8.345 Å
Rb ×4 at 0.5000 0.0000 0.7500; neighbours 12 F at 2.98–3.01 Å
Na ×2 at 0.0000 0.0000 0.5000; neighbours 6 F at 2.26 Å
Ti ×2 at 0.0000 0.0000 0.0000; neighbours 6 F at 1.92–2.00 Å
F ×4 at 0.5000 0.5000 0.2704; neighbours 1 Ti at 1.92 Å, 1 Na at 2.26 Å, 4 Rb at 3.01 Å
F ×8 at 0.7345 0.7345 0.5000; neighbours 1 Ti at 2.00 Å, 1 Na at 2.26 Å, 4 Rb at 2.98 Å
Volume 151.1 Å³ per formula unit, formation energy -3240 kJ/mol